Crystal structures (calculated, ±5 kJ/mol per atom)

### DySb3
Space group P6_3/mmc (No. 194), 8 atoms in the conventional cell
Cell: a = 6.452 Å, c = 5.783 Å
Dy ×2 at 0.6667 0.3333 0.2500; neighbours 12 Sb at 3.23–3.39 Å, 6 Dy at 4.72 Å
Sb ×6 at 0.3491 0.1746 0.7500; neighbours 2 Sb at 3.07 Å, 4 Dy at 3.23–3.39 Å
Volume 104.2 Å³ per formula unit, formation energy -191 kJ/mol

### FeCoAs
Space group Pmm2 (No. 25), 18 atoms in the conventional cell
Cell: a = 3.556 Å, b = 10.369 Å, c = 6.050 Å
Fe ×2 at 0.5000 0.2024 0.7069; neighbours 5 As at 2.44–2.57 Å, 7 Co at 2.69–3.16 Å, 3 Fe at 3.16–3.21 Å
Fe ×1 at 0.5000 0.0000 0.0982; neighbours 5 As at 2.44–2.53 Å, 6 Co at 2.73–2.79 Å, 4 Fe at 3.16 Å
Fe ×2 at 0.5000 0.2999 0.2039; neighbours 5 As at 2.45–2.57 Å, 5 Co at 2.71–3.14 Å, 5 Fe at 2.75–3.21 Å
Fe ×1 at 0.0000 0.5000 0.2486; neighbours 4 As at 2.30–2.38 Å, 4 Co at 2.63–2.74 Å, 4 Fe at 2.75 Å
Co ×2 at 0.0000 0.1297 0.3757; neighbours 4 As at 2.27–2.35 Å, 2 Co at 2.67–2.69 Å, 6 Fe at 2.71–2.79 Å
Co ×1 at 0.5000 0.5000 0.5924; neighbours 5 As at 2.39–2.51 Å, 6 Fe at 2.74–3.16 Å, 4 Co at 2.81 Å
Co ×1 at 0.0000 0.0000 0.7568; neighbours 4 As at 2.27–2.36 Å, 2 Co at 2.67 Å, 6 Fe at 2.73–2.77 Å
Co ×2 at 0.0000 0.3698 0.8755; neighbours 4 As at 2.27–2.33 Å, 5 Fe at 2.63–2.76 Å, 3 Co at 2.70–2.81 Å
As ×1 at 0.5000 0.5000 0.9880; neighbours 5 Co at 2.33–2.39 Å, 4 Fe at 2.38–2.45 Å
As ×2 at 0.0000 0.3365 0.5050; neighbours 4 Co at 2.27–2.51 Å, 5 Fe at 2.30–2.57 Å
As ×2 at 0.0000 0.8354 0.0046; neighbours 3 Co at 2.27 Å, 6 Fe at 2.53–2.57 Å
As ×1 at 0.5000 0.0000 0.5008; neighbours 6 Co at 2.35 Å, 3 Fe at 2.44 Å
Volume 37.2 Å³ per formula unit, formation energy -48 kJ/mol

Crystal structures (±0.7 kcal/mol per atom)

### NaGaCl4
Space group P2_12_12_1 (No. 19), 24 atoms in the conventional cell
Cell: a = 6.139 Å, b = 9.692 Å, c = 10.086 Å
Na ×4 at 0.4421 0.9626 0.3703
Ga ×4 at 0.5354 0.7634 0.7877
Cl ×4 at 0.6728 0.7708 0.5885
Cl ×4 at 0.6372 0.9410 0.9033
Cl ×4 at 0.1806 0.7574 0.7845
Cl ×4 at 0.6763 0.5766 0.8749
Volume 150.0 Å³ per formula unit, formation energy -233 kcal/mol

### MgMn6O8F4
Space group P1 (No. 1), 19 atoms in the conventional cell
Cell: a = 5.004 Å, b = 5.025 Å, c = 8.672 Å, α = 88.89 °, β = 88.57 °, γ = 82.22 °
Mg ×1 at 0.9937 0.5405 0.6746
Mn ×1 at 0.9138 0.9574 0.9956
Mn ×1 at 0.0641 0.0474 0.6834
Mn ×1 at 0.0466 0.0809 0.3272
Mn ×1 at 0.5152 0.4725 0.1716
Mn ×1 at 0.4905 0.4950 0.8467
Mn ×1 at 0.5219 0.4557 0.4890
O ×1 at 0.8459 0.2388 0.8349
O ×1 at 0.8936 0.2614 0.5313
O ×1 at 0.7892 0.1884 0.1540
O ×1 at 0.3517 0.3184 0.6772
O ×1 at 0.3527 0.2992 0.3330
O ×1 at 0.6372 0.6760 0.0021
O ×1 at 0.6531 0.6407 0.3237
O ×1 at 0.1355 0.7685 0.8331
F ×1 at 0.3232 0.2954 0.0189
F ×1 at 0.6399 0.7230 0.6563
F ×1 at 0.1530 0.7806 0.5211
F ×1 at 0.1654 0.7738 0.1621
Volume 215.9 Å³ per formula unit, formation energy -970 kcal/mol

### ZnCrGe2O6
Space group P-1 (No. 2), 20 atoms in the conventional cell
Cell: a = 5.183 Å, b = 6.569 Å, c = 7.028 Å, α = 87.08 °, β = 78.25 °, γ = 80.97 °
Zn ×2 at 0.7535 0.2739 0.7480
Cr ×2 at 0.7495 0.9085 0.0967
Ge ×2 at 0.7802 0.3905 0.2124
Ge ×2 at 0.7290 0.7954 0.6079
O ×2 at 0.5686 0.2957 0.4149
O ×2 at 0.9203 0.5810 0.7117
O ×2 at 0.1025 0.1475 0.6177
O ×2 at 0.3779 0.3761 0.8571
O ×2 at 0.8623 0.2065 0.0285
O ×2 at 0.6322 0.9833 0.7833
Volume 115.7 Å³ per formula unit, formation energy -443 kcal/mol